# Crystal structures (computed, ±0.05 eV per atom)

BaMg2Hf
Space group F-43m (No. 216), 16 atoms in the conventional cell
Cell: a = 7.643 Å
Ba ×4 at 0.7500 0.2500 0.2500; neighbours 10 Mg at 3.31–3.82 Å, 4 Hf at 3.31 Å
Hf ×4 at 0.5000 0.5000 0.0000; neighbours 4 Ba at 3.31 Å, 10 Mg at 3.31–3.82 Å
Mg ×4 at 0.7500 0.7500 0.2500; neighbours 4 Mg at 3.31 Å, 4 Hf at 3.31 Å, 6 Ba at 3.82 Å
Mg ×4 at 0.5000 0.0000 0.0000; neighbours 4 Mg at 3.31 Å, 4 Ba at 3.31 Å, 6 Hf at 3.82 Å
Volume 111.6 Å³ per formula unit, formation energy 2.28 eV per formula unit

---

BaMg14Hf
Space group Amm2 (No. 38), 32 atoms in the conventional cell
Cell: a = 10.507 Å, b = 6.485 Å, c = 11.492 Å
Ba ×2 at 0.5000 0.5000 0.6909; neighbours 14 Mg at 3.21–4.37 Å, 2 Hf at 3.28 Å
Hf ×2 at 0.5000 0.0000 0.6498; neighbours 10 Mg at 3.07–3.54 Å, 2 Ba at 3.28 Å
Mg ×2 at 0.0000 0.5000 0.6662; neighbours 12 Mg at 3.14–3.33 Å
Mg ×2 at 0.0000 0.0000 0.6634; neighbours 12 Mg at 3.16–3.31 Å
Mg ×4 at 0.5000 0.7368 0.4274; neighbours 8 Mg at 3.07–3.46 Å, 2 Hf at 3.07–3.54 Å, 2 Ba at 3.21–3.39 Å
Mg ×4 at 0.0000 0.7404 0.4158; neighbours 12 Mg at 3.06–3.37 Å
Mg ×8 at 0.2431 0.7545 0.5790; neighbours 10 Mg at 3.16–3.45 Å, 1 Hf at 3.24 Å, 1 Ba at 3.42 Å
Mg ×4 at 0.2291 0.0000 0.3422; neighbours 11 Mg at 3.06–3.46 Å, 1 Ba at 3.34 Å
Mg ×4 at 0.2606 0.5000 0.3212; neighbours 11 Mg at 3.19–3.40 Å, 1 Hf at 3.19 Å, 2 Ba at 4.37 Å
Volume 391.5 Å³ per formula unit, formation energy 2.04 eV per formula unit

---

BaMg6Hf
Space group P-6m2 (No. 187), 8 atoms in the conventional cell
Cell: a = 6.698 Å, c = 5.220 Å
Ba ×1 at 0.6667 0.3333 0.5000; neighbours 12 Mg at 3.33–3.35 Å, 6 Hf at 4.67 Å, 2 Ba at 5.22 Å
Hf ×1 at 0.0000 0.0000 0.0000; neighbours 12 Mg at 3.19–3.35 Å, 6 Ba at 4.67 Å
Mg ×3 at 0.6847 0.8423 0.5000; neighbours 6 Mg at 3.17–3.25 Å, 2 Hf at 3.19 Å, 2 Ba at 3.35 Å
Mg ×3 at 0.0231 0.5115 0.0000; neighbours 6 Mg at 3.12–3.25 Å, 2 Ba at 3.33 Å, 2 Hf at 3.35 Å
Volume 202.8 Å³ per formula unit, formation energy 1.16 eV per formula unit

---

BaMg14Hf
Space group P-6m2 (No. 187), 16 atoms in the conventional cell
Cell: a = 6.615 Å, c = 10.374 Å
Ba ×1 at 0.6667 0.3333 0.0000; neighbours 12 Mg at 3.31–3.38 Å
Hf ×1 at 0.6667 0.3333 0.5000; neighbours 12 Mg at 3.10–3.31 Å
Mg ×3 at 0.6846 0.8423 0.0000; neighbours 10 Mg at 3.13–3.49 Å, 2 Ba at 3.31 Å
Mg ×3 at 0.6625 0.8313 0.5000; neighbours 10 Mg at 3.08–3.35 Å, 2 Hf at 3.31 Å
Mg ×6 at 0.8360 0.1640 0.2670; neighbours 10 Mg at 3.08–3.36 Å, 1 Hf at 3.10 Å, 1 Ba at 3.38 Å
Mg ×2 at 0.3333 0.6667 0.2407; neighbours 12 Mg at 3.21–3.32 Å
Volume 393.2 Å³ per formula unit, formation energy 1.80 eV per formula unit

---

BaMg6Hf
Space group P4/mmm (No. 123), 8 atoms in the conventional cell
Cell: a = 6.722 Å, c = 4.650 Å
Ba ×1 at 0.0000 0.0000 0.5000; neighbours 12 Mg at 3.36–3.51 Å, 2 Ba at 4.65 Å, 4 Hf at 4.75 Å
Hf ×1 at 0.5000 0.5000 0.5000; neighbours 12 Mg at 3.15–3.36 Å, 4 Ba at 4.75 Å
Mg ×2 at 0.0000 0.5000 0.5000; neighbours 8 Mg at 3.33 Å, 2 Hf at 3.36 Å, 2 Ba at 3.36 Å
Mg ×4 at 0.7234 0.2766 0.0000; neighbours 6 Mg at 3.00–3.33 Å, 2 Hf at 3.15 Å, 2 Ba at 3.51 Å
Volume 210.1 Å³ per formula unit, formation energy 1.15 eV per formula unit

---

BaHfMo
Space group F-43m (No. 216), 12 atoms in the conventional cell
Cell: a = 6.853 Å
Ba ×4 at 0.0000 0.0000 0.5000; neighbours 4 Mo at 2.97 Å, 6 Hf at 3.43 Å, 12 Ba at 4.85 Å
Hf ×4 at 0.0000 0.0000 0.0000; neighbours 4 Mo at 2.97 Å, 6 Ba at 3.43 Å
Mo ×4 at 0.7500 0.2500 0.7500; neighbours 4 Hf at 2.97 Å, 4 Ba at 2.97 Å
Volume 80.4 Å³ per formula unit, formation energy 3.80 eV per formula unit